# TbI3O9 polymorphs (computed, from a machine-learned potential, ±7 meV/atom)

A) P2_1/c, 196.4 Å³ per formula unit, energy above the lowest 9 meV/atom
   Tb: 8 O at 2.25–2.53 Å
   I: 3 O at 1.78–1.82 Å
   O: 1 I at 1.78–1.82 Å, 0 to 1 Tb at 2.25–2.53 Å

B) P1, 207.2 Å³ per formula unit, energy above the lowest 75 meV/atom
   Tb: 8 O at 2.31–2.53 Å
   I: 3 to 4 O at 1.78–2.39 Å
   O: 1 to 2 I at 1.78–2.39 Å, 0 to 1 Tb at 2.31–2.53 Å

C) P2_1/c, 191.2 Å³ per formula unit, energy above the lowest 0 meV/atom
   Tb: 9 O at 2.32–2.99 Å
   I: 3 to 4 O at 1.81–2.36 Å
   O: 1 to 2 I at 1.81–2.36 Å, 0 to 2 Tb at 2.32–2.99 Å

---

# TbMn2 polymorphs (±0.5 kcal/mol)

1) Fd-3m, 56.3 Å³ per formula unit, relative energy 0.2 kcal/mol
   Tb: 12 Mn at 3.18 Å, 4 Tb at 3.32 Å
   Mn: 6 Mn at 2.71 Å, 6 Tb at 3.18 Å

2) P6_3/mmc, 55.8 Å³ per formula unit, relative energy 0.0 kcal/mol
   Tb: 12 Mn at 3.12–3.20 Å, 4 Tb at 3.25–3.33 Å
   Mn: 6 Mn at 2.67 Å, 6 Tb at 3.20 Å
   Mn: 6 Mn at 2.67–2.73 Å, 6 Tb at 3.12–3.18 Å

---

# TbMnSi polymorphs

a) P4/nmm, 55.4 Å³ per formula unit, energy above the lowest 0.0 kcal/mol
   Tb: 5 Si at 2.93–3.21 Å, 4 Mn at 3.11 Å, 8 Tb at 3.63–3.94 Å
   Mn: 4 Si at 2.48 Å, 4 Mn at 2.79 Å, 4 Tb at 3.11 Å
   Si: 4 Mn at 2.48 Å, 5 Tb at 2.93–3.21 Å

b) Pnma, 57.1 Å³ per formula unit, energy above the lowest 0.6 kcal/mol
   Tb: 5 Si at 2.96–2.98 Å, 6 Mn at 3.13–3.29 Å, 6 Tb at 3.54–4.08 Å
   Mn: 4 Si at 2.56–2.75 Å, 2 Mn at 2.97 Å, 6 Tb at 3.13–3.29 Å
   Si: 4 Mn at 2.56–2.75 Å, 5 Tb at 2.96–2.98 Å